# Crystal structures (calculated, ±0.05 eV/atom)

Mg76Y11
Space group Cm (No. 8), 174 atoms in the conventional cell
Cell: a = 11.172 Å, b = 47.292 Å, c = 9.674 Å, β = 125.18 °
Y ×2 at 0.4996 0.5000 1.0000; neighbours 14 Mg at 3.43–3.47 Å, 2 Y at 3.60 Å
Y ×4 at 0.5018 0.1665 0.0012; neighbours 13 Mg at 3.42–3.50 Å, 3 Y at 3.62 Å
Y ×4 at 0.5022 0.1664 0.6266; neighbours 15 Mg at 3.20–3.66 Å, 1 Y at 3.63 Å
Y ×4 at 0.8139 0.0620 0.0013; neighbours 15 Mg at 3.19–3.71 Å, 1 Y at 3.60 Å
Y ×4 at 0.3142 0.2291 0.0006; neighbours 15 Mg at 3.20–3.66 Å, 1 Y at 3.63 Å
Y ×4 at 0.8132 0.3959 0.0001; neighbours 15 Mg at 3.19–3.68 Å, 1 Y at 3.62 Å
Mg ×2 at 0.8093 0.0000 0.1831; neighbours 8 Mg at 2.85–3.34 Å, 3 Y at 3.44–3.46 Å
Mg ×4 at 0.3098 0.1666 0.1840; neighbours 8 Mg at 2.85–3.36 Å, 4 Y at 3.46–3.51 Å
Mg ×4 at 0.9951 0.0625 0.8093; neighbours 9 Mg at 2.87–3.39 Å, 3 Y at 3.45–3.51 Å
Mg ×4 at 0.4983 0.2291 0.8097; neighbours 8 Mg at 2.85–3.38 Å, 4 Y at 3.47–3.50 Å
Mg ×4 at 0.9996 0.3961 0.8123; neighbours 8 Mg at 2.86–3.40 Å, 4 Y at 3.46–3.49 Å
Mg ×2 at 0.6272 0.0000 0.8221; neighbours 8 Mg at 2.85–3.30 Å, 3 Y at 3.43–3.47 Å
Mg ×4 at 0.1336 0.1665 0.8230; neighbours 8 Mg at 2.85–3.36 Å, 3 Y at 3.42–3.44 Å
Mg ×4 at 0.6859 0.1038 0.1911; neighbours 9 Mg at 2.87–3.41 Å, 3 Y at 3.45–3.51 Å
Mg ×4 at 0.1856 0.2715 0.1890; neighbours 9 Mg at 2.87–3.40 Å, 3 Y at 3.44–3.52 Å
Mg ×4 at 0.6849 0.4383 0.1855; neighbours 9 Mg at 2.87–3.40 Å, 3 Y at 3.43–3.50 Å
Mg ×4 at 0.2769 0.0305 0.9956; neighbours 10 Mg at 2.88–3.40 Å, 2 Y at 3.44–3.50 Å
Mg ×4 at 0.7808 0.1967 0.9998; neighbours 9 Mg at 2.87–3.40 Å, 3 Y at 3.43–3.53 Å
Mg ×4 at 0.2813 0.3640 0.0024; neighbours 9 Mg at 2.87–3.43 Å, 3 Y at 3.43–3.52 Å
Mg ×4 at 0.5945 0.1349 0.3699; neighbours 9 Mg at 2.87–3.41 Å, 3 Y at 3.43–3.52 Å
Mg ×4 at 0.0945 0.3018 0.3701; neighbours 9 Mg at 2.87–3.41 Å, 3 Y at 3.43–3.53 Å
Mg ×4 at 0.5940 0.4682 0.3680; neighbours 9 Mg at 2.87–3.36 Å, 2 Y at 3.41–3.43 Å
Mg ×4 at 0.2302 0.1347 0.6325; neighbours 8 Mg at 2.86–3.36 Å, 3 Y at 3.42–3.43 Å
Mg ×4 at 0.7297 0.3015 0.6328; neighbours 8 Mg at 2.85–3.36 Å, 3 Y at 3.43 Å
Mg ×4 at 0.2240 0.4682 0.6335; neighbours 9 Mg at 2.87–3.36 Å, 2 Y at 3.40–3.43 Å
Mg ×2 at 0.8112 0.5000 0.7116; neighbours 12 Mg at 3.04–3.32 Å
Mg ×4 at 0.8247 0.1665 0.7121; neighbours 11 Mg at 2.97–3.43 Å, 1 Y at 3.20 Å
Mg ×4 at 0.5206 0.0649 0.3239; neighbours 11 Mg at 2.96–3.38 Å, 1 Y at 3.20 Å
Mg ×4 at 0.0193 0.2315 0.3239; neighbours 11 Mg at 2.97–3.39 Å, 1 Y at 3.20 Å
Mg ×4 at 0.5199 0.3989 0.3247; neighbours 11 Mg at 2.98–3.40 Å, 1 Y at 3.19 Å
Mg ×2 at 0.1013 0.5000 0.2886; neighbours 12 Mg at 3.03–3.38 Å
Mg ×4 at 0.1079 0.1666 0.2940; neighbours 12 Mg at 3.00–3.39 Å, 1 Y at 3.66 Å
Mg ×4 at 0.6967 0.1014 0.6746; neighbours 11 Mg at 2.94–3.43 Å, 2 Y at 3.22–3.64 Å
Mg ×4 at 0.1961 0.2680 0.6733; neighbours 11 Mg at 2.93–3.38 Å, 2 Y at 3.21–3.66 Å
Mg ×4 at 0.6970 0.4341 0.6740; neighbours 11 Mg at 2.96–3.35 Å, 1 Y at 3.19 Å
Mg ×4 at 0.0341 0.1200 0.0013; neighbours 11 Mg at 2.93–3.39 Å, 2 Y at 3.21–3.68 Å
Mg ×4 at 0.5332 0.2864 0.9989; neighbours 11 Mg at 2.94–3.36 Å, 2 Y at 3.22–3.66 Å
Mg ×4 at 0.0322 0.4538 0.9986; neighbours 11 Mg at 2.93–3.38 Å, 2 Y at 3.22–3.68 Å
Mg ×4 at 0.8389 0.0524 0.3956; neighbours 12 Mg at 2.98–3.38 Å, 1 Y at 3.69 Å
Mg ×4 at 0.3376 0.2209 0.3919; neighbours 11 Mg at 2.94–3.37 Å, 2 Y at 3.22–3.66 Å
Mg ×4 at 0.8370 0.3879 0.3903; neighbours 11 Mg at 2.93–3.40 Å, 2 Y at 3.22–3.65 Å
Mg ×4 at 0.4436 0.0520 0.6062; neighbours 12 Mg at 2.99–3.43 Å, 1 Y at 3.71 Å
Mg ×4 at 0.9517 0.2189 0.6076; neighbours 12 Mg at 2.99–3.41 Å, 1 Y at 3.65 Å
Mg ×4 at 0.4517 0.3862 0.6066; neighbours 12 Mg at 2.98–3.41 Å, 1 Y at 3.65 Å
Mg ×2 at 0.8580 0.5000 0.3586; neighbours 9 Mg at 3.16–3.40 Å, 1 Y at 3.47 Å
Mg ×4 at 0.8629 0.1665 0.3634; neighbours 9 Mg at 3.17–3.41 Å, 1 Y at 3.50 Å
Mg ×2 at 0.9954 0.0000 0.6383; neighbours 9 Mg at 3.16–3.39 Å, 1 Y at 3.47 Å
Volume 2088.9 Å³ per formula unit, formation energy -0.045 eV/atom

---

Mg7Y
Space group Fm-3m (No. 225), 32 atoms in the conventional cell
Cell: a = 9.229 Å
Y ×4 at 0.0000 0.0000 0.0000; neighbours 12 Mg at 3.26 Å
Mg ×4 at 0.5000 0.0000 0.0000; neighbours 12 Mg at 3.26 Å
Mg ×24 at 0.2500 0.7500 0.5000; neighbours 10 Mg at 3.26 Å, 2 Y at 3.26 Å
Volume 196.5 Å³ per formula unit, formation energy 0.012 eV/atom
Same arrangement of atoms: TcZn7, Pt7Cu, LiPt7, Mg7V